Relaxed crystal structure (calculated, ±0.7 kcal/mol per atom)

CaFe2O4
Space group Pmmn (No. 59), 28 atoms in the conventional cell, origin choice 2
Cell: a = 5.906 Å, b = 11.063 Å, c = 5.135 Å
Ca ×2 at 0.2500 0.7500 0.8568; neighbours 6 O at 2.29–2.41 Å
Ca ×2 at 0.2500 0.2500 0.5321; neighbours 6 O at 2.31–2.40 Å
Fe ×4 at 0.2500 0.5161 0.4960; neighbours 6 O at 1.95–2.14 Å
Fe ×4 at 0.5000 0.5000 0.0000; neighbours 6 O at 2.00–2.07 Å
O ×4 at 0.7500 0.4020 0.8399; neighbours 3 Fe at 1.95–2.01 Å, 1 Ca at 2.29 Å
O ×4 at 0.7500 0.5893 0.1807; neighbours 3 Fe at 2.00–2.03 Å, 1 Ca at 2.31 Å
O ×8 at 0.5025 0.6041 0.6655; neighbours 3 Fe at 1.98–2.14 Å, 2 Ca at 2.40 Å
Volume 83.9 Å³ per formula unit, formation energy -351 kcal/mol